# Mixtures of solids and their lowest-energy products at 0 K (computed, machine-learned potential)

Hg2F2 + MnF4 ⟶ 2 HgF2 + MnF2   -160 ± 6 kJ/mol
Nd2Te3 + 3 Ca ⟶ 2 Nd + 3 CaTe   -265 ± 30 kJ/mol
As2O3 + Os: no products of lower energy found